# Crystal structures (computed, ±0.05 eV/atom)

VCo3
Space group P6_3/mmc (No. 194), 24 atoms in the conventional cell
Cell: a = 4.982 Å, c = 12.133 Å
V ×2 at 0.0000 0.0000 0.7500; neighbours 12 Co at 2.49 Å, 6 V at 3.48 Å
V ×4 at 0.3333 0.6667 0.0888; neighbours 12 Co at 2.45–2.53 Å, 6 V at 3.48–3.59 Å
Co ×6 at 0.4959 0.5041 0.7500; neighbours 8 Co at 2.43–2.55 Å, 4 V at 2.45–2.49 Å
Co ×12 at 0.1663 0.8337 0.9172; neighbours 8 Co at 2.47–2.50 Å, 4 V at 2.49–2.53 Å
Volume 43.5 Å³ per formula unit, formation energy −0.125 eV/atom

Y3VCo8
Space group R3m (No. 160), 36 atoms in the conventional cell
Cell: a = 5.087 Å, c = 23.798 Å
Y ×3 at 0.0000 0.0000 0.0002; neighbours 15 Co at 2.94–3.20 Å, 3 V at 2.94 Å, 2 Y at 3.33 Å
Y ×3 at 0.6667 0.3333 0.1935; neighbours 12 Co at 2.90–3.04 Å, 4 Y at 3.20–3.33 Å
Y ×3 at 0.0000 0.0000 0.1406; neighbours 12 Co at 2.91–3.05 Å, 4 Y at 3.20–3.34 Å
V ×3 at 0.0000 0.0000 0.3328; neighbours 9 Co at 2.43–2.94 Å, 3 Y at 2.94 Å
Co ×9 at 0.9978 0.4989 0.0813; neighbours 6 Co at 2.41–2.56 Å, 1 V at 2.44 Å, 5 Y at 2.91–3.19 Å
Co ×9 at 0.6614 0.8307 0.2523; neighbours 6 Co at 2.42–2.58 Å, 1 V at 2.43 Å, 5 Y at 2.90–3.20 Å
Co ×3 at 0.3333 0.6667 0.1654; neighbours 6 Co at 2.49–2.52 Å, 6 Y at 3.00–3.01 Å
Co ×3 at 0.6667 0.3333 0.0005; neighbours 6 Co at 2.41 Å, 3 Y at 2.94 Å, 3 V at 2.94 Å
Volume 177.8 Å³ per formula unit, formation energy −0.151 eV/atom


### YV2Co10
Space group Immm (No. 71), 26 atoms in the conventional cell
Cell: a = 4.655 Å, b = 8.306 Å, c = 8.334 Å
Y ×2; neighbours 18 Co at 2.95–3.16 Å, 2 V at 3.01 Å, 2 Y at 4.66 Å
V ×4; neighbours 1 V at 2.29 Å, 12 Co at 2.56–2.85 Å, 1 Y at 3.01 Å
Co ×4; neighbours 8 Co at 2.40–2.61 Å, 2 V at 2.61 Å, 2 Y at 2.95 Å
Co ×4; neighbours 8 Co at 2.40–2.60 Å, 2 V at 2.60 Å, 2 Y at 2.98 Å
Co ×8; neighbours 8 Co at 2.33–2.55 Å, 2 V at 2.56 Å, 2 Y at 3.16 Å
Co ×4; neighbours 9 Co at 2.35–2.61 Å, 4 V at 2.85 Å, 1 Y at 2.99 Å
Volume 161.1 Å³ per formula unit, formation energy -0.088 eV/atom

### VCo2Zn
Space group Fm-3m (No. 225), 16 atoms in the conventional cell
Cell: a = 5.724 Å
V ×4; neighbours 8 Co at 2.48 Å, 6 Zn at 2.86 Å
Zn ×4; neighbours 8 Co at 2.48 Å, 6 V at 2.86 Å
Co ×8; neighbours 4 Zn at 2.48 Å, 4 V at 2.48 Å, 6 Co at 2.86 Å
Volume 46.9 Å³ per formula unit, formation energy -0.169 eV/atom